# Coordination of Zr by Cl alone, 68 crystal sites (computed)

- 3: share 4%
- 5: share 50%
- 6: share 43%
- other: share 3%

---

# Coordination of Zr by F alone, 294 crystal sites

4: share 5%. 6: share 28%. 7: share 27%. 8: share 37%. other: share 4%.

---

# Coordination of Zr by I alone, 73 crystal sites

| neighbours | share |
| --- | --- |
| 5 | 58% |
| 6 | 38% |
| 4 | 4% |

---

# Coordination of Zr by O alone, 5099 crystal sites

neighbours,share
6,83%
8,9%
7,6%
other,2%